## Crystal structures (computed, ±5 kJ/mol per atom)

### SmAlF5
Space group P1 (No. 1), 56 atoms in the conventional cell
Cell: a = 9.184 Å, b = 9.812 Å, c = 10.203 Å, α = 68.14 °, β = 84.59 °, γ = 71.68 °
Sm ×1 at 0.1986 0.9639 0.6602; neighbours 10 F at 2.38–2.92 Å
Sm ×1 at 0.2025 0.4239 0.3906; neighbours 9 F at 2.35–2.98 Å
Sm ×1 at 0.8070 0.0389 0.8863; neighbours 6 F at 2.27–2.84 Å
Sm ×1 at 0.3405 0.4650 0.8270; neighbours 9 F at 2.24–2.77 Å
Sm ×1 at 0.7326 0.6609 0.1809; neighbours 6 F at 2.24–2.54 Å
Sm ×1 at 0.2544 0.8751 0.1076; neighbours 7 F at 2.32–2.72 Å
Sm ×1 at 0.8723 0.4917 0.7500; neighbours 7 F at 2.16–2.53 Å
Sm ×1 at 0.8622 0.9636 0.3368; neighbours 8 F at 2.29–2.75 Å
Al ×1 at 0.6889 0.3219 0.0939; neighbours 3 F at 1.74 Å
Al ×1 at 0.4905 0.0451 0.4665; neighbours 6 F at 1.72–1.93 Å
Al ×1 at 0.5206 0.0956 0.1608; neighbours 5 F at 1.74–1.88 Å
Al ×1 at 0.9028 0.2827 0.4731; neighbours 6 F at 1.77–1.86 Å
Al ×1 at 0.0444 0.6763 0.0245; neighbours 3 F at 1.74–1.83 Å
Al ×1 at 0.5365 0.5289 0.5104; neighbours 6 F at 1.75–1.93 Å
Al ×1 at 0.1420 0.7055 0.5402; neighbours 6 F at 1.74–1.87 Å
Al ×1 at 0.5271 0.8132 0.8347; neighbours 6 F at 1.76–1.84 Å
F ×1 at 0.3742 0.0118 0.1803; neighbours 1 Al at 1.74 Å, 1 Sm at 2.32 Å
F ×1 at 0.1923 0.5293 0.9945; neighbours 1 Al at 1.74 Å, 1 Sm at 2.24 Å
F ×1 at 0.6035 0.9505 0.3384; neighbours 2 Al at 1.88–1.92 Å, 1 Sm at 2.42 Å
F ×1 at 0.3458 0.9733 0.4536; neighbours 1 Al at 1.72 Å, 1 Sm at 2.38 Å
F ×1 at 0.1040 0.2050 0.4622; neighbours 1 Al at 1.77 Å, 2 Sm at 2.43 Å
F ×1 at 0.3489 0.9596 0.8487; neighbours 1 Al at 1.84 Å, 2 Sm at 2.45–2.61 Å
F ×1 at 0.6616 0.4490 0.1831; neighbours 1 Al at 1.75 Å, 1 Sm at 2.36 Å
F ×1 at 0.1141 0.3981 0.8426; neighbours 2 Sm at 2.27–2.35 Å
F ×1 at 0.4286 0.2001 0.2814; neighbours 2 Al at 1.87–1.93 Å, 1 Sm at 2.98 Å
F ×1 at 0.9118 0.1208 0.6367; neighbours 1 Al at 1.81 Å, 2 Sm at 2.56–2.58 Å
F ×1 at 0.3793 0.1772 0.5400; neighbours 1 Al at 1.74 Å, 2 Sm at 2.46–2.92 Å
F ×1 at 0.8760 0.1883 0.3619; neighbours 1 Al at 1.78 Å, 1 Sm at 2.35 Å
F ×1 at 0.9205 0.4481 0.3148; neighbours 1 Al at 1.85 Å, 2 Sm at 2.29–2.69 Å
F ×1 at 0.1885 0.5048 0.5948; neighbours 1 Al at 1.75 Å, 2 Sm at 2.47–2.70 Å
F ×1 at 0.1677 0.6488 0.1622; neighbours 1 Al at 1.78 Å, 2 Sm at 2.45–2.50 Å
F ×1 at 0.1408 0.7419 0.3595; neighbours 1 Al at 1.74 Å, 3 Sm at 2.69–2.89 Å
F ×1 at 0.5497 0.4373 0.9594; neighbours 1 Al at 1.75 Å, 1 Sm at 2.34 Å
F ×1 at 0.7061 0.3848 0.4797; neighbours 2 Al at 1.78–1.84 Å
F ×1 at 0.5039 0.3870 0.6725; neighbours 1 Al at 1.79 Å, 1 Sm at 2.25 Å
F ×1 at 0.4243 0.4866 0.4105; neighbours 1 Al at 1.75 Å, 1 Sm at 2.35 Å
F ×1 at 0.3536 0.6670 0.5536; neighbours 2 Al at 1.87–1.93 Å, 1 Sm at 2.77 Å
F ×1 at 0.5213 0.7413 0.0289; neighbours 1 Al at 1.84 Å, 2 Sm at 2.34–2.60 Å
F ×1 at 0.9550 0.3880 0.5713; neighbours 1 Al at 1.86 Å, 2 Sm at 2.36–2.81 Å
F ×1 at 0.5586 0.6781 0.3498; neighbours 1 Al at 1.79 Å, 1 Sm at 2.25 Å
F ×1 at 0.1444 0.6984 0.7180; neighbours 1 Al at 1.79 Å, 2 Sm at 2.37–2.65 Å
F ×1 at 0.7929 0.2920 0.8075; neighbours 2 Sm at 2.16–2.27 Å
F ×1 at 0.6517 0.5803 0.6037; neighbours 1 Al at 1.78 Å, 1 Sm at 2.36 Å
F ×1 at 0.9790 0.9964 0.1237; neighbours 3 Sm at 2.29–2.84 Å
F ×1 at 0.6985 0.6636 0.8356; neighbours 1 Al at 1.78 Å, 1 Sm at 2.30 Å
F ×1 at 0.8548 0.7534 0.2924; neighbours 2 Sm at 2.24–2.29 Å
F ×1 at 0.3997 0.7120 0.8156; neighbours 1 Al at 1.82 Å, 2 Sm at 2.61 Å
F ×1 at 0.0734 0.9102 0.4881; neighbours 1 Al at 1.79 Å, 2 Sm at 2.40–2.48 Å
F ×1 at 0.6480 0.9528 0.0937; neighbours 1 Al at 1.83 Å, 2 Sm at 2.49–2.54 Å
F ×1 at 0.9376 0.7147 0.5587; neighbours 1 Al at 1.85 Å, 2 Sm at 2.53–2.59 Å
F ×1 at 0.6717 0.0619 0.4801; neighbours 1 Al at 1.75 Å, 1 Sm at 2.37 Å
F ×1 at 0.5239 0.8940 0.6436; neighbours 2 Al at 1.81–1.84 Å, 1 Sm at 2.85 Å
F ×1 at 0.0874 0.8534 0.9133; neighbours 1 Al at 1.83 Å, 3 Sm at 2.61–2.72 Å
F ×1 at 0.8477 0.3694 0.0039; neighbours 1 Al at 1.74 Å, 1 Sm at 2.44 Å
F ×1 at 0.6372 0.9295 0.8381; neighbours 1 Al at 1.76 Å, 1 Sm at 2.33 Å
F ×1 at 0.4381 0.2224 0.9909; neighbours 1 Al at 1.78 Å, 1 Sm at 2.29 Å
Volume 101.2 Å³ per formula unit, formation energy -2594 kJ/mol

### CeMnSn2
Space group Cmcm (No. 63), 16 atoms in the conventional cell
Cell: a = 4.482 Å, b = 18.983 Å, c = 4.676 Å
Ce ×4 at 0.0000 0.8929 0.2500; neighbours 10 Sn at 3.47–3.62 Å, 5 Mn at 3.49–4.12 Å, 6 Ce at 4.48–4.69 Å
Mn ×4 at 0.0000 0.6757 0.2500; neighbours 5 Sn at 2.55–2.70 Å, 5 Ce at 3.49–4.12 Å
Sn ×4 at 0.0000 0.5413 0.2500; neighbours 1 Mn at 2.55 Å, 2 Sn at 2.82 Å, 6 Ce at 3.47–3.60 Å
Sn ×4 at 0.5000 0.7529 0.2500; neighbours 4 Mn at 2.68–2.70 Å, 4 Sn at 3.24 Å, 4 Ce at 3.48–3.62 Å
Volume 99.5 Å³ per formula unit, formation energy -172 kJ/mol

### MgSnGe2O6
Space group P2_1/c (No. 14), 40 atoms in the conventional cell
Cell: a = 10.259 Å, b = 10.034 Å, c = 5.306 Å, β = 102.41 °
Mg ×4 at 0.2288 0.4626 0.7684; neighbours 5 O at 1.97–2.31 Å
Sn ×4 at 0.2604 0.6258 0.2799; neighbours 4 O at 2.13–2.41 Å
Ge ×4 at 0.0522 0.3460 0.2046; neighbours 4 O at 1.71–1.82 Å
Ge ×4 at 0.4684 0.3517 0.2578; neighbours 4 O at 1.72–1.77 Å
O ×4 at 0.4436 0.2107 0.0559; neighbours 2 Ge at 1.76 Å
O ×4 at 0.0946 0.3038 0.8987; neighbours 2 Ge at 1.82 Å, 1 Mg at 2.31 Å
O ×4 at 0.3424 0.0403 0.6189; neighbours 1 Ge at 1.73 Å, 1 Mg at 1.97 Å, 1 Sn at 2.13 Å
O ×4 at 0.1518 0.0378 0.8951; neighbours 1 Ge at 1.73 Å, 1 Mg at 1.97 Å, 1 Sn at 2.15 Å
O ×4 at 0.8907 0.3998 0.1323; neighbours 1 Ge at 1.71 Å, 1 Mg at 1.99 Å, 1 Sn at 2.41 Å
O ×4 at 0.6223 0.4282 0.3349; neighbours 1 Ge at 1.72 Å, 1 Mg at 2.05 Å, 1 Sn at 2.20 Å
Volume 133.4 Å³ per formula unit, formation energy -1964 kJ/mol

### Na2TlAlF6
Space group Fm-3m (No. 225), 40 atoms in the conventional cell
Cell: a = 8.683 Å
Na ×8 at 0.2500 0.2500 0.7500
Al ×4 at 0.5000 0.5000 0.0000; neighbours 6 F at 1.80 Å
Tl ×4 at 0.0000 0.0000 0.5000; neighbours 6 F at 2.55 Å
F ×24 at 0.7068 0.0000 0.5000; neighbours 1 Al at 1.80 Å, 1 Tl at 2.55 Å
Volume 163.7 Å³ per formula unit, formation energy -2829 kJ/mol